# Crystal structures (calculated, ±0.07 eV per atom)

### UB4
Space group P4/mbm (No. 127), 20 atoms in the conventional cell
Cell: a = 7.056 Å, c = 3.978 Å
U ×4 at 0.1880 0.6880 0.0000
B ×4 at 0.0000 0.0000 0.7999
B ×4 at 0.4126 0.9126 0.5000
B ×8 at 0.9615 0.8219 0.5000
Volume 49.5 Å³ per formula unit, formation energy -2.79 eV per formula unit

---

### LiFe2P2
Space group I4/mmm (No. 139), 10 atoms in the conventional cell
Cell: a = 3.752 Å, c = 9.094 Å
Li ×2 at 0.5000 0.5000 0.5000
Fe ×4 at 0.0000 0.5000 0.7500
P ×4 at 0.0000 0.0000 0.6236
Volume 64.0 Å³ per formula unit, formation energy -2.70 eV per formula unit

---

### TiH8N2F6
Space group P-3m1 (No. 164), 17 atoms in the conventional cell
Cell: a = 5.889 Å, c = 4.640 Å
Ti ×1 at 0.0000 0.0000 0.0000
H ×2 at 0.3333 0.6667 0.0860
H ×6 at 0.2394 0.4789 0.3818
N ×2 at 0.3333 0.6667 0.3059
F ×6 at 0.1505 0.8495 0.7725
Volume 139.4 Å³ per formula unit, formation energy -29.56 eV per formula unit

---

### LiNi3O6
Space group C2/m (No. 12), 20 atoms in the conventional cell
Cell: a = 4.920 Å, b = 8.297 Å, c = 5.097 Å, β = 109.50 °
Li ×2 at 0.5000 0.0000 0.0000
Ni ×2 at 0.5000 0.5000 0.5000
Ni ×4 at 0.5000 0.1671 0.5000
O ×4 at 0.2096 0.5000 0.7123
O ×8 at 0.7412 0.3354 0.6986
Volume 98.1 Å³ per formula unit, formation energy -11.26 eV per formula unit

# Crystal structures (±6 kJ/mol per atom)

Ba2UCo
Space group Cm (No. 8), 8 atoms in the conventional cell
Cell: a = 12.188 Å, b = 6.245 Å, c = 3.722 Å, β = 107.52 °
Ba ×2 at 0.2335 0.0000 0.5996; neighbours 4 Co at 3.68–3.71 Å, 10 Ba at 3.72–5.30 Å, 4 U at 3.79–4.12 Å
Ba ×2 at 0.0580 0.5000 0.4365; neighbours 2 Co at 3.27 Å, 10 Ba at 3.72–5.30 Å, 5 U at 3.98–4.19 Å
U ×2 at 0.4189 0.5000 0.7997; neighbours 2 Co at 2.37–2.42 Å, 2 U at 3.72 Å, 9 Ba at 3.79–4.19 Å
Co ×2 at 0.2896 0.5000 0.1641; neighbours 2 U at 2.37–2.42 Å, 6 Ba at 3.27–3.71 Å
Volume 135.1 Å³ per formula unit, formation energy 163 kJ/mol

BaCl2
Space group Fm-3m (No. 225), 12 atoms in the conventional cell
Cell: a = 7.260 Å
Ba ×4 at 0.5000 0.0000 0.5000; neighbours 8 Cl at 3.14 Å
Cl ×8 at 0.2500 0.7500 0.2500; neighbours 4 Ba at 3.14 Å
Volume 95.7 Å³ per formula unit, formation energy -865 kJ/mol
Same arrangement of atoms: NpH2, PdN2, PuH2, ZrO2

Li7V6O12F12
Space group P1 (No. 1), 74 atoms in the conventional cell
Cell: a = 4.867 Å, b = 7.478 Å, c = 21.468 Å, α = 83.81 °, β = 89.27 °, γ = 89.29 °
Li: neighbours 1 to 4 F at 1.80–2.34 Å, 0 to 5 O at 1.98–2.46 Å
V: neighbours 4 O at 1.61–2.59 Å, 2 F at 1.83–1.97 Å
O: neighbours 2 V at 1.61–2.59 Å, 0 to 2 Li at 1.98–2.46 Å
F: neighbours 1 to 3 Li at 1.80–2.34 Å, 1 V at 1.83–1.97 Å
Volume 388.3 Å³ per formula unit, formation energy -9765 kJ/mol

La10ZnPb5
Space group I422 (No. 97), 32 atoms in the conventional cell
Cell: a = 12.741 Å, c = 6.252 Å
La ×4 at 0.0000 0.5000 0.5000; neighbours 10 La at 3.13–4.08 Å, 4 Pb at 3.31 Å
La ×16 at 0.7176 0.5825 0.7571; neighbours 1 Zn at 3.33 Å, 5 Pb at 3.33–3.67 Å, 9 La at 3.60–4.19 Å
Zn ×2 at 0.0000 0.0000 0.5000; neighbours 2 Pb at 3.13 Å, 8 La at 3.33 Å
Pb ×8 at 0.1618 0.6618 0.7500; neighbours 10 La at 3.31–3.67 Å
Pb ×2 at 0.0000 0.0000 0.0000; neighbours 2 Zn at 3.13 Å, 8 La at 3.37 Å
Volume 507.4 Å³ per formula unit, formation energy -990 kJ/mol
Same arrangement of atoms: Ti10CrSb5, W10Si5Ge, Hf10VSb5

# Polymorphs of BaU2S5 (±7 meV/atom)

a) P2_1/c, 185.8 Å³ per formula unit, relative energy 0 meV/atom
   Ba: 9 S at 3.06–3.48 Å
   U: 8 S at 2.75–2.99 Å
   U: 8 S at 2.69–3.73 Å
   S: 4 U at 2.74–2.87 Å
   S: 3 U at 2.75–2.88 Å, 2 Ba at 3.17–3.25 Å
   S: 3 U at 2.75–2.99 Å, 2 Ba at 3.15–3.40 Å
   S: 4 U at 2.76–3.73 Å, 2 Ba at 3.12–3.21 Å
   S: 2 U at 2.69–2.77 Å, 3 Ba at 3.06–3.48 Å
b) Pnma, 187.8 Å³ per formula unit, relative energy 292 meV/atom
   Ba: 8 S at 2.92–3.87 Å
   U: 8 S at 2.63–3.06 Å
   S: 4 U at 2.89 Å, 2 Ba at 3.04–3.87 Å
   S: 4 U at 2.96–3.02 Å, 1 Ba at 3.02 Å
   S: 4 U at 3.05 Å, 1 Ba at 3.05 Å
   S: 2 U at 2.63–2.68 Å, 2 Ba at 2.92–2.97 Å

# Ba2AUO6, A = La, Sm, Gd, Dy, Er and Yb, space group Fm-3m (No. 225) (±0.04 eV/atom)

| compound | a (Å) | volume per formula unit (Å³) | A–O distance (Å) | energy of formation (eV/atom) |
| --- | --- | --- | --- | --- |
| Ba2LaUO6 | 8.953 | 179.4 | 2.34 | -3.456 |
| Ba2SmUO6 | 8.805 | 170.7 | 2.27 | -3.525 |
| Ba2GdUO6 | 8.767 | 168.4 | 2.25 | -3.547 |
| Ba2DyUO6 | 8.723 | 165.9 | 2.23 | -3.586 |
| Ba2ErUO6 | 8.687 | 163.9 | 2.21 | -3.609 |
| Ba2YbUO6 | 8.649 | 161.7 | 2.19 | -3.556 |

# Ba2GUO6, G = Sc, Ti, Cr, Fe, Co, Ni and Zn, space group Fm-3m (No. 225) (±4 kJ/mol per atom)

compound,a (Å),G–O distance (Å),formation energy (kJ/mol)
Ba2ScUO6,8.475,2.10,-3520
Ba2TiUO6,8.375,1.99,-3333
Ba2CrUO6,8.282,2.01,-3140
Ba2FeUO6,8.333,2.03,-2979
Ba2CoUO6,8.344,2.10,-2916
Ba2NiUO6,8.301,2.08,-2914
Ba2ZnUO6,8.362,2.11,-3005

# Crystal structure (±0.04 eV per atom)

### Ba2MnUO6
Space group Fm-3m (No. 225), 40 atoms in the conventional cell
Cell: a = 8.435 Å
Ba ×8 at 0.7500 0.7500 0.2500; neighbours 12 O at 2.98 Å
U ×4 at 0.5000 0.0000 0.0000; neighbours 6 O at 2.07 Å
Mn ×4 at 0.0000 0.0000 0.0000; neighbours 6 O at 2.14 Å
O ×24 at 0.5000 0.5000 0.2542; neighbours 1 U at 2.07 Å, 1 Mn at 2.14 Å, 4 Ba at 2.98 Å
Volume 150.0 Å³ per formula unit, formation energy -31.97 eV per formula unit
Same arrangement of atoms: Sr2CoTbO6, K2NaTaBr6, Cs2AlAuBr6, Cs2LiLaCl6

# Crystal structures (±4 kJ/mol per atom)

BiUO5
Space group P2_1/c (No. 14), 28 atoms in the conventional cell
Cell: a = 7.613 Å, b = 7.569 Å, c = 10.561 Å, β = 133.00 °
U ×4 at 0.3314 0.5089 0.1726; neighbours 7 O at 1.81–2.37 Å
Bi ×4 at 0.9475 0.0959 0.8255; neighbours 6 O at 2.10–2.85 Å
O ×4 at 0.6664 0.1205 0.4777; neighbours 1 U at 1.81 Å, 1 Bi at 2.72 Å
O ×4 at 0.3120 0.3997 0.3153; neighbours 1 U at 1.81 Å, 1 Bi at 2.85 Å
O ×4 at 0.0258 0.3443 0.9415; neighbours 1 Bi at 2.10 Å, 2 U at 2.28–2.37 Å
O ×4 at 0.7547 0.9950 0.8935; neighbours 2 Bi at 2.17–2.29 Å, 1 U at 2.36 Å
O ×4 at 0.5770 0.2089 0.6977; neighbours 1 Bi at 2.31 Å, 2 U at 2.37 Å
Volume 111.3 Å³ per formula unit, formation energy −1416 kJ/mol

BiU4O10
Space group I4/m (No. 87), 30 atoms in the conventional cell
Cell: a = 8.582 Å, c = 5.431 Å
U ×8 at 0.2000 0.6007 0.0000; neighbours 8 O at 2.32–2.35 Å
Bi ×2 at 0.5000 0.5000 0.5000; neighbours 8 O at 2.42 Å
O ×16 at 0.8986 0.2071 0.7428; neighbours 3 U at 2.32–2.34 Å, 1 Bi at 2.42 Å
O ×4 at 0.0000 0.5000 0.2500; neighbours 4 U at 2.35 Å
Volume 200.0 Å³ per formula unit, formation energy −4785 kJ/mol

# Polymorphs of Bi2UO6 (±7 meV/atom)

1) P-3m1, 122.7 Å³ per formula unit, relative energy 0 meV/atom; a = 3.877 Å, c = 9.420 Å
   U (0.000, 0.000, 0.500): 8 O at 1.99–2.29 Å
   Bi (0.333, 0.667, 0.841): 8 O at 2.28–2.72 Å
   O (0.000, 0.000, 0.711): 1 U at 1.99 Å, 3 Bi at 2.55 Å
   O (0.333, 0.667, 0.083): 4 Bi at 2.28–2.35 Å
   O (0.667, 0.333, 0.448): 3 U at 2.29 Å, 1 Bi at 2.72 Å
2) P-3m1, 122.8 Å³ per formula unit, relative energy 48 meV/atom; a = 3.867 Å, c = 9.479 Å
   U (0.000, 0.000, 0.000): 8 O at 2.01–2.27 Å
   Bi (0.667, 0.333, 0.343): 7 O at 2.25–2.55 Å
   O (0.667, 0.333, 0.580): 4 Bi at 2.25–2.35 Å
   O (0.667, 0.333, 0.954): 3 U at 2.27 Å
   O (0.000, 0.000, 0.212): 1 U at 2.01 Å, 3 Bi at 2.55 Å

# Polymorphs of UBi (±1.3 kJ/mol)

1) Pm-3m, 55.9 Å³ per formula unit, energy above the lowest 15.8 kJ/mol; a = 3.824 Å
   U (0.500, 0.500, 0.500): 8 Bi at 3.31 Å, 6 U at 3.82 Å
   Bi (0.000, 0.000, 0.000): 8 U at 3.31 Å

2) Fm-3m, 64.3 Å³ per formula unit, energy above the lowest 0.0 kJ/mol; a = 6.359 Å
   U (0.500, 0.000, 0.000): 6 Bi at 3.18 Å, 12 U at 4.50 Å
   Bi (0.000, 0.000, 0.000): 6 U at 3.18 Å

# Crystal structures (±4 kJ/mol per atom)

### Bi2U8O19
Space group C2 (No. 5), 58 atoms in the conventional cell
Cell: a = 5.460 Å, b = 5.449 Å, c = 27.153 Å, β = 92.25 °
U ×4 at 0.3222 0.2577 0.8501; neighbours 8 O at 2.32–2.39 Å
U ×4 at 0.7980 0.2574 0.7500; neighbours 8 O at 2.35 Å
U ×4 at 0.2780 0.2571 0.6501; neighbours 8 O at 2.36 Å
U ×4 at 0.7581 0.2571 0.5501; neighbours 8 O at 2.35 Å
Bi ×4 at 0.2063 0.2566 0.0520; neighbours 5 O at 2.13–2.57 Å
O ×4 at 0.5381 0.5072 0.7001; neighbours 4 U at 2.36 Å
O ×4 at 0.5180 0.0070 0.6001; neighbours 4 U at 2.36 Å
O ×2 at 0.0000 0.0071 0.5000; neighbours 4 U at 2.35 Å
O ×4 at 0.9408 0.5060 0.1999; neighbours 4 U at 2.35 Å
O ×4 at 0.9408 0.0072 0.1999; neighbours 4 U at 2.35–2.37 Å
O ×4 at 0.9029 0.0009 0.1005; neighbours 2 Bi at 2.13–2.57 Å, 2 U at 2.32–2.38 Å
O ×4 at 0.9031 0.5120 0.1003; neighbours 2 Bi at 2.13–2.56 Å, 2 U at 2.32–2.39 Å
O ×2 at 0.5000 0.2602 0.0000; neighbours 2 Bi at 2.18 Å
O ×4 at 0.5382 0.0072 0.7001; neighbours 4 U at 2.36 Å
O ×4 at 0.5180 0.5071 0.6001; neighbours 4 U at 2.36 Å
O ×2 at 0.5000 0.0072 0.5000; neighbours 4 U at 2.35 Å
Volume 403.6 Å³ per formula unit, formation energy -9243 kJ/mol

### Na14Zn2Zr6Si9S3O48
Space group P1 (No. 1), 246 atoms in the conventional cell
Cell: a = 9.107 Å, b = 15.692 Å, c = 22.155 Å, α = 89.84 °, β = 89.79 °, γ = 89.96 °
Na: neighbours 5 to 9 O at 2.27–3.05 Å
Zr: neighbours 6 O at 1.94–2.41 Å
Zn: neighbours 4 to 6 O at 1.92–2.34 Å
Si: neighbours 4 O at 1.59–1.67 Å
S: neighbours 4 O at 1.45–1.50 Å
O: neighbours 0 to 1 Si at 1.59–1.67 Å, 0 to 1 Zr at 1.94–2.41 Å, 0 to 4 Na at 2.27–3.05 Å, 0 to 1 S at 1.45–1.50 Å, 0 to 1 Zn at 1.92–2.34 Å
Volume 1055.3 Å³ per formula unit, formation energy -21844 kJ/mol

### Na2InGaF6
Space group Fm-3m (No. 225), 40 atoms in the conventional cell
Cell: a = 8.868 Å
Na ×8 at 0.2500 0.7500 0.2500
In ×4 at 0.5000 0.5000 0.0000; neighbours 6 F at 2.05 Å
Ga ×4 at 0.5000 0.0000 0.0000
F ×24 at 0.0000 0.0000 0.7687; neighbours 1 In at 2.05 Å
Volume 174.3 Å³ per formula unit, formation energy -2327 kJ/mol